Crystal structures (calculated, machine-learned potential, ±1.2 kcal/mol per atom)

Pd5AgP
Space group P4/mmm (No. 123), 7 atoms in the conventional cell
Cell: a = 3.899 Å, c = 6.834 Å
Ag ×1 at 0.5000 0.5000 0.0000; neighbours 12 Pd at 2.76–2.82 Å
P ×1 at 0.0000 0.0000 0.5000; neighbours 8 Pd at 2.39 Å
Pd ×1 at 0.0000 0.0000 0.0000; neighbours 4 Ag at 2.76 Å, 8 Pd at 2.82 Å
Pd ×4 at 0.5000 0.0000 0.7022; neighbours 2 P at 2.39 Å, 7 Pd at 2.76–2.82 Å, 2 Ag at 2.82 Å
Volume 103.9 Å³ per formula unit, formation energy -50 kcal/mol
Same arrangement of atoms: Pt5AlAs, Pt5ZnAs, Pt5TlSi, Pt5SiSb

HfAl3
Space group I4/mmm (No. 139), 16 atoms in the conventional cell
Cell: a = 3.974 Å, c = 17.094 Å
Hf ×4 at 0.5000 0.5000 0.6193; neighbours 12 Al at 2.81–2.99 Å, 5 Hf at 3.97–4.08 Å
Al ×4 at 0.5000 0.5000 0.8753; neighbours 4 Hf at 2.81 Å, 8 Al at 2.91 Å
Al ×4 at 0.5000 0.0000 0.5000; neighbours 8 Al at 2.81–2.91 Å, 4 Hf at 2.85 Å
Al ×4 at 0.5000 0.0000 0.7500; neighbours 8 Al at 2.81–2.92 Å, 4 Hf at 2.99 Å
Volume 67.5 Å³ per formula unit, formation energy -41 kcal/mol
Same arrangement of atoms: ZrAl3, ZrGa3

Ca3W8B5Cl2O13
Space group Pc (No. 7), 62 atoms in the conventional cell
Cell: a = 8.376 Å, b = 7.862 Å, c = 16.032 Å, β = 118.02 °
Ca ×2 at 0.9172 0.3717 0.9683
Ca ×2 at 0.7349 0.4326 0.6008
Ca ×2 at 0.2108 0.5835 0.7239
B ×2 at 0.5614 0.6008 0.9090
B ×2 at 0.4086 0.5336 0.6172
B ×2 at 0.9805 0.4579 0.3246
B ×2 at 0.6502 0.5968 0.7799
B ×2 at 0.3043 0.5356 0.9467
W ×2 at 0.9971 0.1487 0.7907
W ×2 at 0.0650 0.0050 0.6508
W ×2 at 0.7587 0.0349 0.5064
W ×2 at 0.2753 0.9045 0.5863
W ×2 at 0.1905 0.0891 0.3624
W ×2 at 0.8451 0.8955 0.7094
W ×2 at 0.0076 0.9770 0.9526
W ×2 at 0.1361 0.2619 0.5863
Cl ×2 at 0.4540 0.1060 0.9244
Cl ×2 at 0.5561 0.0597 0.6501
O ×2 at 0.6379 0.2450 0.4729
O ×2 at 0.6546 0.4569 0.9532
O ×2 at 0.4314 0.5098 0.0365
O ×2 at 0.0174 0.2937 0.2874
O ×2 at 0.3586 0.6019 0.8856
O ×2 at 0.3601 0.3839 0.6548
O ×2 at 0.9950 0.5629 0.0884
O ×2 at 0.5957 0.5941 0.6844
O ×2 at 0.2689 0.3380 0.0979
O ×2 at 0.9642 0.4065 0.7604
O ×2 at 0.5301 0.6347 0.8110
O ×2 at 0.8254 0.5609 0.8415
O ×2 at 0.1268 0.5034 0.9192
Volume 466.0 Å³ per formula unit, formation energy -1094 kcal/mol

---

Li4Ni3Mn5O16
Space group Cm (No. 8), 56 atoms in the conventional cell
Cell: a = 9.951 Å, b = 5.620 Å, c = 9.177 Å, β = 92.08 °
Li ×2 at 0.8394 0.5000 0.1025
Li ×2 at 0.5063 0.5000 0.0075
Li ×2 at 0.9968 0.0000 0.5045
Li ×2 at 0.6657 0.0000 0.6010
Mn ×4 at 0.9134 0.2543 0.7865
Mn ×2 at 0.8291 0.5000 0.5141
Mn ×2 at 0.8294 0.0000 0.2843
Mn ×2 at 0.6637 0.0000 0.0162
Ni ×2 at 0.6693 0.5000 0.7880
Ni ×4 at 0.5861 0.7529 0.2887
O ×4 at 0.9078 0.2505 0.4026
O ×2 at 0.9794 0.5000 0.6605
O ×2 at 0.8423 0.5000 0.8950
O ×2 at 0.9918 0.0000 0.6924
O ×2 at 0.9983 0.0000 0.1972
O ×4 at 0.7655 0.2736 0.6528
O ×2 at 0.8348 0.0000 0.8978
O ×2 at 0.6611 0.5000 0.4094
O ×4 at 0.7480 0.7815 0.1521
O ×2 at 0.6701 0.0000 0.3882
O ×4 at 0.5777 0.7566 0.9059
O ×2 at 0.5256 0.0000 0.1567
Volume 256.5 Å³ per formula unit, formation energy -1165 kcal/mol

---

Ba4SrFe5O15
Space group I4/mmm (No. 139), 100 atoms in the conventional cell
Cell: a = 5.518 Å, c = 39.558 Å
Ba ×8 at 0.5000 0.0000 0.8483
Ba ×8 at 0.5000 0.0000 0.9493
Sr ×4 at 0.5000 0.0000 0.7500
Fe ×2 at 0.5000 0.5000 0.0000
Fe ×2 at 0.0000 0.0000 0.0000
Fe ×4 at 0.5000 0.5000 0.7016
Fe ×4 at 0.5000 0.5000 0.7975
Fe ×4 at 0.5000 0.5000 0.8986
Fe ×4 at 0.0000 0.0000 0.8986
O ×4 at 0.5000 0.5000 0.7479
O ×4 at 0.5000 0.5000 0.8516
O ×4 at 0.0000 0.0000 0.8447
O ×4 at 0.5000 0.5000 0.9451
O ×4 at 0.0000 0.0000 0.9535
O ×8 at 0.2596 0.7404 0.0000
O ×16 at 0.2433 0.7567 0.7028
O ×16 at 0.2409 0.7591 0.8987
Volume 301.1 Å³ per formula unit, formation energy -1269 kcal/mol

---

LiH4CPO3
Space group P2_1/c (No. 14), 40 atoms in the conventional cell
Cell: a = 9.213 Å, b = 4.595 Å, c = 9.317 Å, β = 96.08 °
Li ×4 at 0.9930 0.0986 0.3601
P ×4 at 0.7974 0.0989 0.0757
H ×4 at 0.7758 0.6816 0.9673
H ×4 at 0.5937 0.0154 0.2075
H ×4 at 0.6661 0.3721 0.2366
H ×4 at 0.5554 0.2854 0.0733
C ×4 at 0.6380 0.2038 0.1559
O ×4 at 0.7411 0.8835 0.9498
O ×4 at 0.8602 0.3671 0.0098
O ×4 at 0.9037 0.9435 0.1832
Volume 98.1 Å³ per formula unit, formation energy -322 kcal/mol

---

Ce5Sn3
Space group I4/mcm (No. 140), 32 atoms in the conventional cell
Cell: a = 8.357 Å, c = 14.115 Å
Ce ×4 at 0.5000 0.5000 0.0000
Ce ×16 at 0.6688 0.1688 0.3488
Sn ×4 at 0.0000 0.0000 0.2500
Sn ×8 at 0.8698 0.3698 0.5000
Volume 246.5 Å³ per formula unit, formation energy -143 kcal/mol
Same arrangement of atoms: Tb5Tl3, Nd5Ga3, Ho5Tl3, Ta5Ga3

---

CdGeO3
Space group Pnma (No. 62), 20 atoms in the conventional cell
Cell: a = 5.244 Å, b = 7.401 Å, c = 5.185 Å
Cd ×4 at 0.9650 0.2500 0.5080
Ge ×4 at 0.5000 0.0000 0.5000
O ×8 at 0.2905 0.9538 0.2058
O ×4 at 0.4735 0.7500 0.5879
Volume 50.3 Å³ per formula unit, formation energy -196 kcal/mol